## Relaxed crystal structures (computed, machine-learned potential, ±0.03 eV/atom)

Ge2N2O
Space group Cmc2_1 (No. 36), 20 atoms in the conventional cell
Cell: a = 3.053 Å, b = 17.489 Å, c = 4.749 Å
Ge ×4 at 0.5000 0.9422 0.7221; neighbours 2 O at 1.75 Å, 2 N at 1.82 Å
Ge ×4 at 0.5000 0.7075 0.0026; neighbours 4 N at 1.82–1.86 Å
N ×4 at 0.5000 0.6101 0.1414; neighbours 3 Ge at 1.82 Å
N ×4 at 0.5000 0.7761 0.3027; neighbours 3 Ge at 1.82–1.86 Å
O ×4 at 0.5000 0.9653 0.0811; neighbours 2 Ge at 1.75 Å
Volume 63.4 Å³ per formula unit, formation energy -0.676 eV/atom

Ca4NdB3O10
Space group Cm (No. 8), 36 atoms in the conventional cell
Cell: a = 8.077 Å, b = 15.985 Å, c = 3.582 Å, β = 101.44 °
Ca ×4 at 0.9366 0.3866 0.7207; neighbours 6 O at 2.31–2.38 Å
Ca ×4 at 0.5623 0.3174 0.0548; neighbours 8 O at 2.32–2.96 Å
Nd ×2 at 0.7939 0.0000 0.3912; neighbours 8 O at 2.26–3.15 Å
B ×2 at 0.6736 0.5000 0.0950; neighbours 3 O at 1.38 Å
B ×4 at 0.7484 0.1946 0.4776; neighbours 3 O at 1.37 Å
O ×4 at 0.8891 0.1452 0.4783; neighbours 1 B at 1.38 Å, 2 Ca at 2.33 Å, 1 Nd at 2.45 Å
O ×2 at 0.6181 0.0000 0.8086; neighbours 2 Nd at 2.26–2.28 Å, 2 Ca at 2.31 Å
O ×4 at 0.7593 0.4252 0.1432; neighbours 1 B at 1.38 Å, 3 Ca at 2.32–2.36 Å
O ×2 at 0.4991 0.5000 0.9974; neighbours 1 B at 1.38 Å, 2 Nd at 2.38–2.46 Å, 2 Ca at 2.96 Å
O ×4 at 0.7626 0.2694 0.6703; neighbours 1 B at 1.37 Å, 4 Ca at 2.33–2.89 Å
O ×4 at 0.5927 0.1697 0.2795; neighbours 1 B at 1.37 Å, 3 Ca at 2.32–2.49 Å, 1 Nd at 3.15 Å
Volume 226.7 Å³ per formula unit, formation energy -3.315 eV/atom

AuC4N4O2
Space group P2_1/c (No. 14), 22 atoms in the conventional cell
Cell: a = 6.765 Å, b = 7.343 Å, c = 7.197 Å, β = 92.93 °
Au ×2 at 0.5000 0.0000 0.0000; neighbours 4 C at 1.99 Å
C ×4 at 0.6144 0.4208 0.7472; neighbours 1 N at 1.16 Å, 1 Au at 1.99 Å
C ×4 at 0.7510 0.6268 0.4471; neighbours 1 N at 1.16 Å, 1 Au at 1.99 Å
N ×4 at 0.6757 0.3689 0.8912; neighbours 1 C at 1.16 Å
N ×4 at 0.8971 0.6980 0.4111; neighbours 1 C at 1.16 Å
O ×4 at 0.0828 0.9460 0.3959
Volume 178.5 Å³ per formula unit, formation energy 1.249 eV/atom

* * *

## Relaxed crystal structure (±1.2 kcal/mol per atom)

MgLa
Space group Cmmm (No. 65), 12 atoms in the conventional cell
Cell: a = 3.906 Å, b = 16.724 Å, c = 5.615 Å
La ×4 at 0.5000 0.8357 0.0000; neighbours 8 Mg at 3.37–3.85 Å, 6 La at 3.47–3.93 Å
La ×2 at 0.5000 0.0000 0.5000; neighbours 8 Mg at 3.42–3.56 Å, 6 La at 3.91–3.93 Å
Mg ×2 at 0.0000 0.0000 0.0000; neighbours 8 La at 3.37–3.42 Å
Mg ×4 at 0.0000 0.1782 0.5000; neighbours 2 Mg at 3.09 Å, 8 La at 3.43–3.85 Å
Volume 61.1 Å³ per formula unit, formation energy −4 kcal/mol